## Isostructural Mg14LCd, L = Cr, Mo and W, P-6m2 (No. 187) (calculated, from a machine-learned potential, ±5 kJ/mol per atom)

| compound | a (Å) | c (Å) | L–Mg distance (Å) | formation energy from the elements (kJ/mol) |
| --- | --- | --- | --- | --- |
| Mg14CrCd | 6.295 | 10.148 | 3.08 | 75 |
| Mg14MoCd | 6.253 | 10.023 | 2.98 | 141 |
| Mg14WCd | 6.239 | 10.033 | 2.98 | 211 |

## LiMg14Cd polymorphs (±10 kJ/mol)

1) Amm2, 353.8 Å³ per formula unit, relative energy 0.0 kJ/mol
   Li: 10 Mg at 3.09–3.20 Å, 2 Cd at 3.16 Å
   Mg: 8 to 12 Mg at 3.12–3.20 Å, 0 to 2 Li at 3.09–3.20 Å, 0 to 2 Cd at 3.09–3.16 Å
   Cd: 10 Mg at 3.09–3.16 Å, 2 Li at 3.16 Å
2) P-6m2, 354.2 Å³ per formula unit, relative energy 5.4 kJ/mol
   Li: 12 Mg at 3.15 Å
   Mg: 10 to 12 Mg at 3.13–3.18 Å, 0 to 2 Li at 3.15 Å, 0 to 2 Cd at 3.13–3.16 Å
   Cd: 12 Mg at 3.13–3.16 Å

## Isostructural MgQCd2, Q = Tb, Dy, Er, Tm, Yb and Lu, Fm-3m (No. 225) (±1.2 kcal/mol per atom)

compound  a (Å)  Q–Cd distance (Å)  formation energy (kcal/mol)
MgTbCd2   7.131  3.09               -29
MgDyCd2   7.112  3.08               -29
MgErCd2   7.079  3.07               -28
MgTmCd2   7.067  3.06               -27
MgYbCd2   7.194  3.11               -23
MgLuCd2   7.036  3.05               -24

## MgCd5 polymorphs (±7 meV/atom)

1) P-6m2, 125.3 Å³ per formula unit, relative energy 27 meV/atom; a = 3.102 Å, c = 15.037 Å
   Mg (0.000, 0.000, 0.500): 6 Cd at 3.05 Å, 6 Mg at 3.10 Å
   Cd (0.667, 0.333, 0.336): 3 Mg at 3.05 Å, 9 Cd at 3.10 Å
   Cd (0.000, 0.000, 0.167): 12 Cd at 3.09 Å
   Cd (0.667, 0.333, 0.000): 12 Cd at 3.09 Å
2) Cm, 124.9 Å³ per formula unit, relative energy 10 meV/atom; a = 11.635 Å, b = 3.071 Å, c = 7.356 Å, β = 108.1 °
   Mg (0.888, 0.500, 0.276): 10 Cd at 3.00–3.14 Å, 2 Mg at 3.07 Å
   Cd (0.997, 0.000, 0.002): 10 Cd at 3.02–3.18 Å, 2 Mg at 3.10 Å
   Cd (0.667, 0.000, 0.332): 9 Cd at 3.02–3.15 Å, 3 Mg at 3.13 Å
   Cd (0.557, 0.500, 0.613): 10 Cd at 3.03–3.15 Å, 2 Mg at 3.05 Å
   Cd (0.835, 0.500, 0.662): 11 Cd at 3.02–3.18 Å, 1 Mg at 3.09 Å
   Cd (0.723, 0.000, 0.947): 2 Mg at 3.00 Å, 10 Cd at 3.03–3.18 Å
3) P-62m, 124.3 Å³ per formula unit, relative energy 0 meV/atom; a = 5.206 Å, c = 5.297 Å
   Mg (0.000, 0.000, 0.500): 12 Cd at 3.01–3.16 Å
   Cd (0.000, 0.333, 0.000): 10 Cd at 3.00–3.17 Å, 2 Mg at 3.16 Å
   Cd (0.667, 0.333, 0.500): 9 Cd at 3.01–3.17 Å, 3 Mg at 3.01 Å

## Relaxed crystal structure (±0.05 eV per atom)

### MgCd
Space group Pm-3m (No. 221), 2 atoms in the conventional cell
Cell: a = 3.461 Å
Mg ×1 at 0.5000 0.5000 0.5000
Cd ×1 at 0.0000 0.0000 0.0000
Volume 41.5 Å³ per formula unit, formation energy -0.14 eV per formula unit

## Isostructural Mg6CdGO8, G = Ti, V, Mn, Fe, Ni, Cu and Zn, P4/mmm (No. 123) (±0.03 eV per atom)

compound: Mg6CdTiO8, Mg6CdVO8, Mg6CdMnO8, Mg6CdFeO8, Mg6CdNiO8, Mg6CdCuO8, Mg6CdZnO8
a (Å): 4.315, 4.291, 4.317, 4.313, 4.278, 4.311, 4.298
c (Å): 8.647, 8.623, 8.617, 8.525, 8.532, 8.432, 8.536
formation energy from the elements (eV per formula unit): -43.11, -43.07, -42.92, -41.81, -41.65, -40.49, -42.53

## MgCd2Mn4O8 polymorphs (±10 kJ/mol)

a) Cm, 176.5 Å³ per formula unit, relative energy 0.0 kJ/mol
   Mg: 5 O at 2.03–2.17 Å
   Mn: 6 O at 1.92–2.48 Å
   Cd: 4 to 5 O at 2.08–2.36 Å
   O: 3 Mn at 1.92–2.48 Å, 0 to 1 Mg at 2.03–2.17 Å, 0 to 2 Cd at 2.08–2.36 Å

b) C2, 181.0 Å³ per formula unit, relative energy 123.9 kJ/mol
   Mg: 4 O at 1.95–2.08 Å
   Mn: 5 to 6 O at 1.90–2.54 Å, 0 to 1 Mn at 2.69 Å
   Cd: 4 O at 2.10–2.35 Å
   O: 2 to 3 Mn at 1.90–2.54 Å, 1 Cd at 2.10–2.35 Å, 0 to 1 Mg at 1.95–2.08 Å

c) P1, 181.0 Å³ per formula unit, relative energy 123.9 kJ/mol
   Mg: 4 O at 1.95–2.08 Å
   Mn: 5 to 6 O at 1.90–2.55 Å, 0 to 1 Mn at 2.69 Å
   Cd: 4 O at 2.10–2.35 Å
   O: 2 to 3 Mn at 1.90–2.55 Å, 1 Cd at 2.10–2.35 Å, 0 to 1 Mg at 1.95–2.08 Å

## Relaxed crystal structures (±0.07 eV per atom)

### MnCd3
Space group Pm-3m (No. 221), 4 atoms in the conventional cell
Cell: a = 4.248 Å
Mn ×1 at 0.0000 0.0000 0.0000; neighbours 12 Cd at 3.00 Å
Cd ×3 at 0.0000 0.5000 0.5000; neighbours 8 Cd at 3.00 Å, 4 Mn at 3.00 Å
Volume 76.7 Å³ per formula unit, formation energy 0.18 eV per formula unit

### RhI
Space group P6_3mc (No. 186), 4 atoms in the conventional cell
Cell: a = 3.904 Å, c = 7.683 Å
Rh ×2 at 0.3333 0.6667 0.3567; neighbours 4 I at 2.57–2.60 Å
I ×2 at 0.3333 0.6667 0.0183; neighbours 4 Rh at 2.57–2.60 Å
Volume 50.7 Å³ per formula unit, formation energy 0.98 eV per formula unit

### MgSO8
Space group C2/c (No. 15), 40 atoms in the conventional cell
Cell: a = 8.474 Å, b = 6.615 Å, c = 8.640 Å, β = 92.98 °
Mg ×4 at 0.7500 0.2500 0.5000; neighbours 6 O at 1.99–2.28 Å
S ×4 at 0.5000 0.5385 0.2500; neighbours 4 O at 1.47 Å
O ×8 at 0.1010 0.8294 0.6604; neighbours 1 S at 1.47 Å, 1 Mg at 1.99 Å
O ×8 at 0.6021 0.4097 0.3504; neighbours 1 S at 1.47 Å, 1 Mg at 2.05 Å
O ×8 at 0.6482 0.9326 0.4668; neighbours 1 O at 1.20 Å, 1 Mg at 2.28 Å
O ×8 at 0.6314 0.8491 0.5886; neighbours 1 O at 1.20 Å
Volume 120.9 Å³ per formula unit, formation energy −12.23 eV per formula unit

### TmNiGa2
Space group Cmcm (No. 63), 16 atoms in the conventional cell
Cell: a = 4.095 Å, b = 9.813 Å, c = 6.563 Å
Tm ×4 at 0.5000 0.4258 0.7500; neighbours 5 Ni at 2.78–3.54 Å, 10 Ga at 2.93–3.21 Å, 4 Tm at 3.59–4.09 Å
Ga ×8 at 0.5000 0.1405 0.5530; neighbours 3 Ni at 2.48–2.51 Å, 4 Ga at 2.59–3.05 Å, 5 Tm at 2.93–3.21 Å
Ni ×4 at 0.0000 0.2088 0.7500; neighbours 6 Ga at 2.48–2.51 Å, 5 Tm at 2.78–3.54 Å
Volume 65.9 Å³ per formula unit, formation energy −2.92 eV per formula unit

### Hf3Cu4Si4
Space group Immm (No. 71), 22 atoms in the conventional cell
Cell: a = 3.891 Å, b = 6.342 Å, c = 12.937 Å
Hf ×4 at 0.0000 0.5000 0.3762; neighbours 8 Si at 2.80–3.39 Å, 6 Cu at 2.82–2.93 Å, 5 Hf at 3.20–3.89 Å
Hf ×2 at 0.0000 0.0000 0.5000; neighbours 6 Si at 2.76–2.79 Å, 8 Cu at 3.18 Å, 6 Hf at 3.55–3.89 Å
Cu ×8 at 0.5000 0.1929 0.3297; neighbours 4 Si at 2.32–2.44 Å, 3 Cu at 2.45–2.93 Å, 5 Hf at 2.82–3.18 Å
Si ×4 at 0.5000 0.3078 0.5000; neighbours 2 Cu at 2.32 Å, 1 Si at 2.44 Å, 6 Hf at 2.76–2.80 Å
Si ×4 at 0.0000 0.0000 0.2842; neighbours 6 Cu at 2.37–2.44 Å, 5 Hf at 2.79–3.39 Å
Volume 159.6 Å³ per formula unit, formation energy −5.88 eV per formula unit

### UH9AsO10
Space group P2_1/c (No. 14), 84 atoms in the conventional cell
Cell: a = 7.079 Å, b = 7.141 Å, c = 17.545 Å, β = 90.61 °
U ×4 at 0.2496 0.7477 0.5542; neighbours 6 O at 1.78–2.33 Å
As ×4 at 0.7482 0.7497 0.4988; neighbours 4 O at 1.67 Å
H ×4 at 0.9512 0.2665 0.6877; neighbours 1 O at 0.98 Å
H ×4 at 0.6299 0.4112 0.6874; neighbours 1 O at 1.01 Å
H ×4 at 0.8002 0.9952 0.6971; neighbours 1 O at 0.98 Å
H ×4 at 0.0669 0.1191 0.6423; neighbours 1 O at 0.97 Å
H ×4 at 0.4312 0.3783 0.6384; neighbours 1 O at 0.99 Å
H ×4 at 0.6489 0.8770 0.6513; neighbours 1 O at 0.97 Å
H ×4 at 0.8634 0.5623 0.6421; neighbours 1 O at 0.97 Å
H ×4 at 0.4189 0.3822 0.7341; neighbours 1 O at 1.04 Å
H ×4 at 0.8808 0.5585 0.7311; neighbours 1 O at 0.98 Å
O ×4 at 0.2520 0.7502 0.6558; neighbours 1 U at 1.78 Å
O ×4 at 0.7482 0.2581 0.5474; neighbours 1 U at 1.78 Å
O ×4 at 0.1993 0.0650 0.5555; neighbours 1 As at 1.67 Å, 1 U at 2.29 Å
O ×4 at 0.3070 0.4275 0.5608; neighbours 1 As at 1.69 Å, 1 U at 2.33 Å
O ×4 at 0.5683 0.7960 0.5574; neighbours 1 As at 1.68 Å, 1 U at 2.28 Å
O ×4 at 0.9313 0.6904 0.5553; neighbours 1 As at 1.68 Å, 1 U at 2.29 Å
O ×4 at 0.9998 0.1384 0.6897; neighbours 2 H at 0.97 Å
O ×4 at 0.5006 0.3502 0.6866; neighbours 3 H at 0.99–1.04 Å
O ×4 at 0.7007 0.9008 0.7018; neighbours 2 H at 0.97 Å
O ×4 at 0.8354 0.4865 0.6868; neighbours 2 H at 0.97 Å
Volume 221.7 Å³ per formula unit, formation energy −33.51 eV per formula unit